# Crystal structures of MgRh2V2O8 (calculated, ±2 kcal/mol)

1) P1, 133.0 Å³ per formula unit, energy above the lowest 0.0 kcal/mol
   Mg: 6 O at 1.92–2.12 Å
   V: 5 to 6 O at 1.69–2.09 Å, 0 to 1 Rh at 2.66 Å
   Rh: 6 O at 1.99–2.24 Å, 0 to 1 V at 2.66 Å
   O: 1 to 2 V at 1.69–2.09 Å, 1 to 2 Rh at 1.99–2.24 Å, 0 to 1 Mg at 1.92–2.12 Å
2) Cm, 148.4 Å³ per formula unit, energy above the lowest 40.2 kcal/mol
   Mg: 4 O at 1.88–2.04 Å
   V: 5 to 6 O at 1.71–2.31 Å, 1 Rh at 2.61–2.68 Å
   Rh: 5 to 6 O at 1.99–2.22 Å, 1 V at 2.61–2.68 Å
   O: 1 to 2 V at 1.71–2.31 Å, 0 to 1 Mg at 1.88–2.04 Å, 1 to 2 Rh at 1.99–2.22 Å